Crystal structure (calculated, ±0.05 eV/atom)

HgH12C2N6Br4
Space group C2/c (No. 15), 100 atoms in the conventional cell
Cell: a = 10.106 Å, b = 10.996 Å, c = 12.910 Å, β = 111.78 °
Hg ×4 at 0.5000 0.7079 0.2500; neighbours 4 Br at 2.56–2.67 Å
H ×8 at 0.7205 0.8437 0.8469; neighbours 1 N at 1.01 Å
H ×8 at 0.6309 0.9767 0.8510; neighbours 1 N at 1.01 Å
H ×8 at 0.5109 0.6522 0.9394; neighbours 1 N at 1.01 Å
H ×8 at 0.6500 0.6602 0.8915; neighbours 1 N at 1.01 Å
H ×8 at 0.4225 0.9614 0.8943; neighbours 1 N at 1.01 Å
H ×8 at 0.3806 0.1756 0.4395; neighbours 1 N at 1.01 Å
C ×8 at 0.5563 0.1785 0.3991; neighbours 3 N at 1.33 Å
Br ×8 at 0.6930 0.1413 0.7248; neighbours 1 Hg at 2.67 Å
Br ×8 at 0.1242 0.1005 0.4375; neighbours 1 Hg at 2.56 Å
N ×8 at 0.4520 0.8755 0.9211; neighbours 2 H at 1.01 Å, 1 C at 1.33 Å
N ×8 at 0.5783 0.7031 0.9161; neighbours 2 H at 1.01 Å, 1 C at 1.33 Å
N ×8 at 0.6416 0.8861 0.8629; neighbours 2 H at 1.01 Å, 1 C at 1.33 Å
Volume 333.1 Å³ per formula unit, formation energy −0.385 eV/atom

* * *

Crystal structure (±1.2 kcal/mol per atom)

### LaH15C5Br3O5
Space group Pna2_1 (No. 33), 116 atoms in the conventional cell
Cell: a = 12.269 Å, b = 10.267 Å, c = 11.652 Å
La ×4 at 0.3785 0.8651 0.7140; neighbours 5 O at 2.25–2.70 Å, 3 Br at 2.90–3.16 Å
H ×4 at 0.2507 0.2911 0.7047; neighbours 1 C at 1.09 Å
H ×4 at 0.2219 0.2046 0.5752; neighbours 1 C at 1.09 Å
H ×4 at 0.1695 0.1462 0.7087; neighbours 1 C at 1.09 Å
H ×4 at 0.3504 0.5671 0.9268; neighbours 1 C at 1.10 Å
H ×4 at 0.2085 0.5743 0.8951; neighbours 1 C at 1.10 Å
H ×4 at 0.2954 0.4871 0.8033; neighbours 1 C at 1.09 Å
H ×4 at 0.3920 0.5327 0.6217; neighbours 1 C at 1.09 Å
H ×4 at 0.5341 0.5496 0.5964; neighbours 1 C at 1.10 Å
H ×4 at 0.4887 0.4685 0.7223; neighbours 1 C at 1.09 Å
H ×4 at 0.5116 0.1907 0.7687; neighbours 1 C at 1.09 Å
H ×4 at 0.4038 0.2952 0.8214; neighbours 1 C at 1.09 Å
H ×4 at 0.4630 0.1752 0.9127; neighbours 1 C at 1.09 Å
H ×4 at 0.0666 0.9303 0.9087; neighbours 1 C at 1.09 Å
H ×4 at 0.2010 0.8896 0.9668; neighbours 1 C at 1.09 Å
H ×4 at 0.1710 0.0506 0.9238; neighbours 1 C at 1.12 Å
C ×4 at 0.2372 0.1955 0.6669; neighbours 3 H at 1.09 Å, 1 O at 1.43 Å
C ×4 at 0.2903 0.5738 0.8575; neighbours 3 H at 1.09 Å, 1 O at 1.39 Å
C ×4 at 0.4710 0.5484 0.6631; neighbours 3 H at 1.09 Å, 1 O at 1.39 Å
C ×4 at 0.4410 0.1990 0.8247; neighbours 3 H at 1.09 Å, 1 O at 1.43 Å
C ×4 at 0.1547 0.9455 0.9034; neighbours 3 H at 1.09–1.12 Å, 1 O at 1.36 Å
Br ×4 at 0.6002 0.9691 0.6239; neighbours 1 Br at 2.81 Å, 1 La at 3.10 Å
Br ×4 at 0.4836 0.8551 0.9616; neighbours 1 Br at 2.81 Å, 1 La at 3.16 Å
Br ×4 at 0.3047 0.7945 0.4862; neighbours 1 La at 2.90 Å
O ×4 at 0.3041 0.6867 0.7935; neighbours 1 C at 1.39 Å, 1 La at 2.25 Å
O ×4 at 0.3342 0.1186 0.6738; neighbours 1 C at 1.43 Å, 1 O at 1.46 Å, 1 La at 2.70 Å
O ×4 at 0.4732 0.6682 0.7188; neighbours 1 C at 1.39 Å, 1 La at 2.33 Å
O ×4 at 0.1923 0.9299 0.7945; neighbours 1 C at 1.36 Å, 1 La at 2.56 Å
O ×4 at 0.3617 0.1026 0.7951; neighbours 1 C at 1.43 Å, 1 O at 1.46 Å, 1 La at 2.62 Å
Volume 366.9 Å³ per formula unit, formation energy -303 kcal/mol